# Relaxed crystal structure (calculated, ±0.7 kcal/mol per atom)

CuCrZrS4
Space group Pmn2_1 (No. 31), 28 atoms in the conventional cell
Cell: a = 3.585 Å, b = 12.041 Å, c = 12.698 Å
Zr ×2 at 0.0000 0.8077 0.1185; neighbours 6 S at 2.43–2.85 Å
Zr ×2 at 0.5000 0.6105 0.4193; neighbours 6 S at 2.52–2.64 Å
Cr ×2 at 0.5000 0.7219 0.8980; neighbours 6 S at 2.33–2.47 Å
Cr ×2 at 0.0000 0.7775 0.5957; neighbours 5 S at 2.31–2.40 Å
Cu ×2 at 0.5000 0.4751 0.6404; neighbours 5 S at 2.37–2.62 Å
Cu ×2 at 0.0000 0.0387 0.2036; neighbours 3 S at 2.20–2.24 Å
S ×2 at 0.0000 0.6490 0.2849; neighbours 1 Cu at 2.37 Å, 3 Zr at 2.52–2.85 Å
S ×2 at 0.5000 0.7793 0.7176; neighbours 1 Cu at 2.20 Å, 3 Cr at 2.37–2.39 Å
S ×2 at 0.5000 0.6681 0.0744; neighbours 1 Cr at 2.33 Å, 2 Zr at 2.52 Å, 2 Cu at 2.62 Å
S ×2 at 0.0000 0.8578 0.9333; neighbours 1 Zr at 2.43 Å, 2 Cr at 2.47 Å
S ×2 at 0.0000 0.5877 0.5702; neighbours 1 Cr at 2.31 Å, 2 Cu at 2.42 Å, 2 Zr at 2.64 Å
S ×2 at 0.5000 0.8129 0.4746; neighbours 2 Cr at 2.40 Å, 1 Zr at 2.54 Å
S ×2 at 0.0000 0.5923 0.8662; neighbours 2 Cr at 2.41 Å, 1 Zr at 2.53 Å
S ×2 at 0.5000 0.9277 0.2020; neighbours 2 Cu at 2.24 Å, 2 Zr at 2.54 Å
Volume 137.0 Å³ per formula unit, formation energy -166 kcal/mol

---

# Relaxed crystal structure (±0.03 eV/atom)

### CuCrZrS4
Space group P2_1/c (No. 14), 28 atoms in the conventional cell
Cell: a = 6.996 Å, b = 7.286 Å, c = 11.937 Å, β = 115.89 °
Zr ×4 at 0.0127 0.9830 0.8219; neighbours 8 S at 2.63–2.88 Å
Cr ×4 at 0.0998 0.1580 0.4642; neighbours 5 S at 2.28–2.39 Å
Cu ×4 at 0.6193 0.2260 0.9174; neighbours 4 S at 2.21–2.39 Å
S ×4 at 0.7889 0.2136 0.2855; neighbours 1 Cr at 2.32 Å, 1 Cu at 2.39 Å, 2 Zr at 2.63–2.68 Å
S ×4 at 0.2723 0.2633 0.8410; neighbours 1 Cu at 2.21 Å, 1 Cr at 2.34 Å, 2 Zr at 2.63–2.68 Å
S ×4 at 0.7611 0.9272 0.9352; neighbours 1 Cr at 2.28 Å, 1 Cu at 2.36 Å, 2 Zr at 2.68–2.71 Å
S ×4 at 0.8969 0.1452 0.5812; neighbours 1 Cu at 2.27 Å, 2 Cr at 2.28–2.39 Å, 2 Zr at 2.68–2.88 Å
Volume 136.8 Å³ per formula unit, formation energy -0.980 eV/atom